## Relaxed crystal structures (computed, ±5 kJ/mol per atom)

SmEu3
Space group P6_3/mmc (No. 194), 8 atoms in the conventional cell
Cell: a = 8.111 Å, c = 6.576 Å
Sm ×2 at 0.3333 0.6667 0.7500; neighbours 12 Eu at 4.03–4.06 Å
Eu ×6 at 0.1672 0.3343 0.2500; neighbours 4 Sm at 4.03–4.06 Å, 8 Eu at 4.04–4.07 Å
Volume 187.4 Å³ per formula unit, formation energy 27 kJ/mol

---

Eu3Sn
Space group P6_3/mmc (No. 194), 8 atoms in the conventional cell
Cell: a = 7.339 Å, c = 5.770 Å
Eu ×6 at 0.3508 0.1754 0.7500; neighbours 8 Eu at 3.48–3.86 Å, 4 Sn at 3.51–3.67 Å
Sn ×2 at 0.6667 0.3333 0.2500; neighbours 12 Eu at 3.51–3.67 Å
Volume 134.6 Å³ per formula unit, formation energy -198 kJ/mol

---

Eu3Sn5
Space group Cmcm (No. 63), 32 atoms in the conventional cell
Cell: a = 10.349 Å, b = 8.389 Å, c = 10.547 Å
Eu ×8 at 0.2048 0.5000 0.0000; neighbours 10 Sn at 3.33–3.56 Å, 7 Eu at 4.20–4.55 Å
Eu ×4 at 0.5000 0.6380 0.2500; neighbours 9 Sn at 3.21–3.63 Å, 8 Eu at 4.20–4.55 Å
Sn ×8 at 0.7042 0.2856 0.2500; neighbours 3 Sn at 2.98–3.01 Å, 6 Eu at 3.30–3.63 Å
Sn ×4 at 0.5000 0.0304 0.2500; neighbours 4 Sn at 3.01–3.14 Å, 5 Eu at 3.29–3.39 Å
Sn ×8 at 0.5000 0.3087 0.0514; neighbours 4 Sn at 2.98–3.39 Å, 6 Eu at 3.21–3.49 Å
Volume 228.9 Å³ per formula unit, formation energy -546 kJ/mol

---

EuSn3
Space group Pm-3m (No. 221), 4 atoms in the conventional cell
Cell: a = 4.715 Å
Eu ×1 at 0.0000 0.0000 0.0000; neighbours 12 Sn at 3.33 Å, 6 Eu at 4.71 Å
Sn ×3 at 0.0000 0.5000 0.5000; neighbours 8 Sn at 3.33 Å, 4 Eu at 3.33 Å
Volume 104.8 Å³ per formula unit, formation energy -205 kJ/mol

---

EuZnSn
Space group Pnma (No. 62), 12 atoms in the conventional cell
Cell: a = 7.807 Å, b = 4.732 Å, c = 8.047 Å
Eu ×4 at 0.4969 0.7500 0.2078; neighbours 6 Zn at 3.20–3.62 Å, 6 Sn at 3.30–3.47 Å, 6 Eu at 3.96–4.73 Å
Zn ×4 at 0.3234 0.2500 0.4168; neighbours 4 Sn at 2.76–2.99 Å, 6 Eu at 3.20–3.62 Å
Sn ×4 at 0.2940 0.7500 0.5919; neighbours 4 Zn at 2.76–2.99 Å, 6 Eu at 3.30–3.47 Å
Volume 74.3 Å³ per formula unit, formation energy -186 kJ/mol

---

Eu2ZnSn
Space group Fm-3m (No. 225), 16 atoms in the conventional cell
Cell: a = 7.753 Å
Eu ×8 at 0.7500 0.2500 0.2500; neighbours 4 Sn at 3.36 Å, 4 Zn at 3.36 Å, 6 Eu at 3.88 Å
Zn ×4 at 0.5000 0.5000 0.5000; neighbours 8 Eu at 3.36 Å
Sn ×4 at 0.0000 0.0000 0.0000; neighbours 8 Eu at 3.36 Å
Volume 116.5 Å³ per formula unit, formation energy -223 kJ/mol

---

EuZn2Sn2
Space group P4/nmm (No. 129), 10 atoms in the conventional cell, origin choice 2
Cell: a = 4.568 Å, c = 11.231 Å
Eu ×2 at 0.2500 0.2500 0.2445; neighbours 8 Sn at 3.47–3.67 Å, 8 Zn at 3.49–3.57 Å, 4 Eu at 4.57 Å
Zn ×2 at 0.7500 0.2500 0.0000; neighbours 4 Sn at 2.73 Å, 4 Eu at 3.57 Å
Zn ×2 at 0.7500 0.7500 0.3615; neighbours 5 Sn at 2.57–2.76 Å, 4 Eu at 3.49 Å
Sn ×2 at 0.2500 0.7500 0.5000; neighbours 4 Zn at 2.76 Å, 4 Sn at 3.23 Å, 4 Eu at 3.67 Å
Sn ×2 at 0.7500 0.7500 0.1328; neighbours 5 Zn at 2.57–2.73 Å, 4 Eu at 3.47 Å
Volume 117.2 Å³ per formula unit, formation energy -214 kJ/mol

---

Sr3Eu
Space group I4/mmm (No. 139), 8 atoms in the conventional cell
Cell: a = 5.980 Å, c = 11.940 Å
Sr ×4 at 0.0000 0.5000 0.2500; neighbours 8 Sr at 4.22 Å, 4 Eu at 4.22 Å
Sr ×2 at 0.0000 0.0000 0.5000; neighbours 8 Sr at 4.22 Å, 4 Eu at 4.23 Å
Eu ×2 at 0.0000 0.0000 0.0000; neighbours 12 Sr at 4.22 Å
Volume 213.5 Å³ per formula unit, formation energy 5 kJ/mol